# Crystal structures (computed, ±0.05 eV per atom)

MgNdAu2
Space group Fm-3m (No. 225), 16 atoms in the conventional cell
Cell: a = 6.984 Å
Nd ×4 at 0.0000 0.0000 0.5000
Mg ×4 at 0.5000 0.0000 0.5000
Au ×8 at 0.7500 0.2500 0.7500
Volume 85.2 Å³ per formula unit, formation energy -2.70 eV per formula unit

---

MgAu2S4O16
Space group Fdd2 (No. 43), 184 atoms in the conventional cell
Cell: a = 14.432 Å, b = 16.446 Å, c = 10.274 Å
Mg ×8 at 0.2500 0.7500 0.8872
Au ×16 at 0.5939 0.8779 0.0862
S ×16 at 0.0555 0.8722 0.8761
S ×16 at 0.3878 0.8815 0.0415
O ×16 at 0.4685 0.8222 0.3577
O ×16 at 0.4717 0.8258 0.0646
O ×16 at 0.5648 0.9271 0.2581
O ×16 at 0.3725 0.9252 0.1708
O ×16 at 0.5490 0.9257 0.4858
O ×16 at 0.1298 0.8146 0.8803
O ×16 at 0.4073 0.9442 0.9503
O ×16 at 0.3117 0.8277 0.0150
Volume 304.8 Å³ per formula unit, formation energy -30.78 eV per formula unit

---

# Crystal structures (±1.5 kcal/mol per atom)

### MgPaAu2
Space group Fm-3m (No. 225), 16 atoms in the conventional cell
Cell: a = 6.918 Å
Mg ×4 at 0.0000 0.5000 0.0000; neighbours 8 Au at 3.00 Å, 6 Pa at 3.46 Å
Pa ×4 at 0.0000 0.5000 0.5000; neighbours 8 Au at 3.00 Å, 6 Mg at 3.46 Å, 12 Pa at 4.89 Å
Au ×8 at 0.2500 0.2500 0.7500; neighbours 4 Pa at 3.00 Å, 4 Mg at 3.00 Å
Volume 82.8 Å³ per formula unit, formation energy -40 kcal/mol

---

### Mg2PdAu
Space group Fm-3m (No. 225), 16 atoms in the conventional cell
Cell: a = 6.376 Å
Mg ×8 at 0.2500 0.2500 0.2500; neighbours 4 Au at 2.76 Å, 4 Pd at 2.76 Å, 6 Mg at 3.19 Å
Pd ×4 at 0.0000 0.0000 0.0000; neighbours 8 Mg at 2.76 Å, 6 Au at 3.19 Å
Au ×4 at 0.5000 0.5000 0.5000; neighbours 8 Mg at 2.76 Å, 6 Pd at 3.19 Å
Volume 64.8 Å³ per formula unit, formation energy -59 kcal/mol

---

### MgPrAu2
Space group Fm-3m (No. 225), 16 atoms in the conventional cell
Cell: a = 7.012 Å
Pr ×4 at 0.0000 0.0000 0.0000; neighbours 8 Au at 3.04 Å, 6 Mg at 3.51 Å, 12 Pr at 4.96 Å
Mg ×4 at 0.5000 0.5000 0.5000; neighbours 8 Au at 3.04 Å, 6 Pr at 3.51 Å
Au ×8 at 0.7500 0.2500 0.2500; neighbours 4 Pr at 3.04 Å, 4 Mg at 3.04 Å
Volume 86.2 Å³ per formula unit, formation energy -62 kcal/mol

---

### Mg2RhAu
Space group Fm-3m (No. 225), 16 atoms in the conventional cell
Cell: a = 6.288 Å
Mg ×8 at 0.7500 0.7500 0.2500; neighbours 4 Au at 2.72 Å, 4 Rh at 2.72 Å, 6 Mg at 3.14 Å
Rh ×4 at 0.5000 0.5000 0.0000; neighbours 8 Mg at 2.72 Å, 6 Au at 3.14 Å
Au ×4 at 0.5000 0.5000 0.5000; neighbours 8 Mg at 2.72 Å, 6 Rh at 3.14 Å
Volume 62.1 Å³ per formula unit, formation energy -47 kcal/mol

---

### MgAu2V2S4
Space group P3m1 (No. 156), 9 atoms in the conventional cell
Cell: a = 3.202 Å, c = 16.770 Å
Mg ×1 at 0.0000 0.0000 0.4216; neighbours 3 S at 2.67 Å
V ×1 at 0.0000 0.0000 0.2171; neighbours 6 S at 2.34–2.39 Å
V ×1 at 0.3333 0.6667 0.7702; neighbours 6 S at 2.34 Å
Au ×1 at 0.6667 0.3333 0.9934; neighbours 2 S at 2.31 Å
Au ×1 at 0.6667 0.3333 0.5363; neighbours 1 S at 2.48 Å
S ×1 at 0.6667 0.3333 0.3069; neighbours 3 V at 2.39 Å, 3 Mg at 2.67 Å
S ×1 at 0.6667 0.3333 0.8555; neighbours 1 Au at 2.31 Å, 3 V at 2.34 Å
S ×1 at 0.6667 0.3333 0.1316; neighbours 1 Au at 2.32 Å, 3 V at 2.34 Å
S ×1 at 0.6667 0.3333 0.6842; neighbours 3 V at 2.34 Å, 1 Au at 2.48 Å
Volume 148.9 Å³ per formula unit, formation energy -165 kcal/mol

---

### MgScAu2
Space group Amm2 (No. 38), 8 atoms in the conventional cell
Cell: a = 4.450 Å, b = 3.300 Å, c = 10.319 Å
Mg ×2 at 0.0000 0.5000 0.6470; neighbours 7 Au at 2.76–2.91 Å, 2 Mg at 3.30 Å, 6 Sc at 3.50–3.75 Å
Sc ×2 at 0.5000 0.0000 0.8543; neighbours 7 Au at 2.78–2.89 Å, 2 Sc at 3.30 Å, 6 Mg at 3.50–3.75 Å
Au ×2 at 0.5000 0.0000 0.5847; neighbours 3 Sc at 2.78–2.89 Å, 4 Au at 2.84–3.30 Å, 4 Mg at 2.84 Å
Au ×2 at 0.0000 0.5000 0.9143; neighbours 3 Mg at 2.76–2.91 Å, 4 Au at 2.84–3.30 Å, 4 Sc at 2.84 Å
Volume 75.8 Å³ per formula unit, formation energy -56 kcal/mol